Relaxed crystal structures (computed, machine-learned potential, ±0.05 eV/atom)

HfB12
Space group Fm-3m (No. 225), 52 atoms in the conventional cell
Cell: a = 7.361 Å
Hf ×4; neighbours 24 B at 2.73 Å
B ×48; neighbours 5 B at 1.67–1.77 Å, 2 Hf at 2.73 Å
Volume 99.7 Å³ per formula unit, formation energy -0.188 eV/atom
Same arrangement of atoms: TmB12, LuB12, TiB12, SmB12

---

Hf3Ir5B2
Space group P4/mbm (No. 127), 20 atoms in the conventional cell
Cell: a = 9.179 Å, c = 3.370 Å
Hf ×4; neighbours 3 B at 2.66–2.76 Å, 10 Ir at 2.84–2.99 Å, 4 Hf at 3.37–3.39 Å
Hf ×2; neighbours 8 Ir at 2.71 Å, 6 Hf at 3.37–3.39 Å
B ×4; neighbours 6 Ir at 2.28 Å, 3 Hf at 2.66–2.76 Å
Ir ×8; neighbours 2 B at 2.28 Å, 6 Ir at 2.65–3.37 Å, 6 Hf at 2.71–2.99 Å
Ir ×2; neighbours 4 B at 2.29 Å, 6 Ir at 2.65–3.37 Å, 4 Hf at 2.84 Å
Volume 142.0 Å³ per formula unit, formation energy -0.843 eV/atom
Same arrangement of atoms: Nb3Co5B2, Ti3Co5B2

---

Mg6HfB
Space group P1 (No. 1), 8 atoms in the conventional cell
Cell: a = 5.262 Å, b = 5.897 Å, c = 6.145 Å, α = 118.54 °, β = 103.63 °, γ = 90.64 °
Hf ×1; neighbours 2 B at 2.36–3.21 Å, 12 Mg at 3.04–3.67 Å
Mg ×1; neighbours 1 B at 2.38 Å, 8 Mg at 2.80–3.48 Å, 2 Hf at 3.09–3.19 Å
Mg ×1; neighbours 1 B at 2.76 Å, 10 Mg at 2.95–3.47 Å, 2 Hf at 3.22–3.28 Å
Mg ×1; neighbours 1 B at 2.43 Å, 9 Mg at 2.80–3.48 Å, 2 Hf at 3.09–3.67 Å
Mg ×1; neighbours 1 B at 2.55 Å, 10 Mg at 2.93–3.49 Å, 2 Hf at 3.16 Å
Mg ×1; neighbours 1 B at 2.36 Å, 8 Mg at 2.88–3.49 Å, 2 Hf at 3.11–3.28 Å
Mg ×1; neighbours 1 B at 2.39 Å, 9 Mg at 2.80–3.47 Å, 2 Hf at 3.04–3.29 Å
B ×1; neighbours 2 Hf at 2.36–3.21 Å, 6 Mg at 2.36–2.76 Å
Volume 161.1 Å³ per formula unit, formation energy 0.195 eV/atom

---

Mg14HfB
Space group P1 (No. 1), 16 atoms in the conventional cell
Cell: a = 6.205 Å, b = 6.372 Å, c = 9.831 Å, α = 89.81 °, β = 89.80 °, γ = 61.88 °
Hf ×1; neighbours 12 Mg at 3.08–3.29 Å
Mg ×1; neighbours 1 B at 2.49 Å, 10 Mg at 2.87–3.49 Å
Mg ×1; neighbours 10 Mg at 3.03–3.38 Å, 2 Hf at 3.10 Å
Mg ×1; neighbours 1 B at 2.47 Å, 10 Mg at 3.02–3.33 Å
Mg ×1; neighbours 10 Mg at 3.02–3.38 Å, 2 Hf at 3.16–3.21 Å
Mg ×1; neighbours 1 B at 2.45 Å, 10 Mg at 2.85–3.49 Å
Mg ×1; neighbours 10 Mg at 3.04–3.33 Å, 2 Hf at 3.18–3.29 Å
Mg ×1; neighbours 1 B at 2.66 Å, 10 Mg at 2.87–3.33 Å, 1 Hf at 3.12 Å
Mg ×1; neighbours 1 B at 2.70 Å, 10 Mg at 2.87–3.33 Å, 1 Hf at 3.12 Å
Mg ×1; neighbours 1 B at 2.74 Å, 10 Mg at 2.85–3.47 Å, 1 Hf at 3.15 Å
Mg ×1; neighbours 10 Mg at 2.86–3.45 Å, 1 Hf at 3.14 Å
Mg ×1; neighbours 10 Mg at 3.01–3.47 Å, 1 Hf at 3.09 Å
Mg ×1; neighbours 10 Mg at 3.02–3.45 Å, 1 Hf at 3.08 Å
Mg ×1; neighbours 12 Mg at 3.02–3.36 Å
Mg ×1; neighbours 12 Mg at 3.02–3.37 Å
B ×1; neighbours 6 Mg at 2.45–2.74 Å
Volume 342.8 Å³ per formula unit, formation energy 0.191 eV/atom

---

Mg6HfB
Space group Pm (No. 6), 8 atoms in the conventional cell
Cell: a = 5.485 Å, b = 4.602 Å, c = 6.383 Å, β = 105.12 °
Hf ×1; neighbours 2 B at 2.43–3.10 Å, 12 Mg at 2.99–3.56 Å
Mg ×1; neighbours 1 B at 2.47 Å, 8 Mg at 2.84–3.10 Å, 2 Hf at 3.32–3.56 Å
Mg ×1; neighbours 8 Mg at 2.93–3.31 Å, 2 Hf at 3.13–3.41 Å
Mg ×1; neighbours 9 Mg at 2.88–3.31 Å, 2 Hf at 3.18 Å
Mg ×1; neighbours 2 B at 2.67 Å, 7 Mg at 2.76–3.33 Å, 2 Hf at 3.11 Å
Mg ×1; neighbours 7 Mg at 2.74–3.24 Å, 2 B at 2.76 Å, 2 Hf at 2.99 Å
Mg ×1; neighbours 9 Mg at 2.74–3.33 Å, 2 Hf at 3.16 Å
B ×1; neighbours 2 Hf at 2.43–3.10 Å, 5 Mg at 2.47–2.76 Å
Volume 155.5 Å³ per formula unit, formation energy 0.263 eV/atom

---

Mg6HfBO7
Space group P4mm (No. 99), 15 atoms in the conventional cell
Cell: a = 4.248 Å, c = 8.791 Å
Hf ×1; neighbours 6 O at 2.13–2.16 Å
Mg ×1; neighbours 5 O at 1.94–2.12 Å, 1 B at 2.53 Å
Mg ×1; neighbours 6 O at 2.12–2.31 Å
Mg ×2; neighbours 4 O at 2.08–2.44 Å, 2 B at 2.16 Å
Mg ×2; neighbours 6 O at 2.08–2.19 Å
B ×1; neighbours 5 Mg at 2.16–2.53 Å
O ×1; neighbours 5 Mg at 1.94–2.13 Å
O ×1; neighbours 5 Mg at 2.13–2.31 Å, 1 Hf at 2.15 Å
O ×1; neighbours 5 Mg at 2.12–2.17 Å, 1 Hf at 2.16 Å
O ×2; neighbours 2 Mg at 2.08–2.44 Å, 2 Hf at 2.13 Å
O ×2; neighbours 6 Mg at 2.08–2.19 Å
Volume 158.6 Å³ per formula unit, formation energy -2.377 eV/atom

---

Mg6HfBO8
Space group Cm (No. 8), 32 atoms in the conventional cell
Cell: a = 5.704 Å, b = 6.023 Å, c = 9.195 Å, β = 90.18 °
Hf ×2; neighbours 6 O at 2.02–2.48 Å
Mg ×2; neighbours 6 O at 1.98–2.08 Å
Mg ×2; neighbours 6 O at 2.07–2.34 Å
Mg ×4; neighbours 5 O at 2.07–2.15 Å
Mg ×4; neighbours 6 O at 2.07–2.51 Å
B ×2; neighbours 2 O at 1.44 Å
O ×2; neighbours 5 Mg at 1.99–2.09 Å
O ×2; neighbours 5 Mg at 1.98–2.09 Å
O ×2; neighbours 5 Mg at 2.08–2.34 Å, 1 Hf at 2.28 Å
O ×2; neighbours 5 Mg at 2.08–2.31 Å, 1 Hf at 2.29 Å
O ×4; neighbours 1 B at 1.44 Å, 2 Hf at 2.02–2.48 Å, 1 Mg at 2.51 Å
O ×4; neighbours 6 Mg at 2.07–2.16 Å
Volume 158.0 Å³ per formula unit, formation energy -2.707 eV/atom

---

Mg14HfBO15
Space group Pm (No. 6), 31 atoms in the conventional cell
Cell: a = 4.240 Å, b = 8.670 Å, c = 8.413 Å, β = 90.41 °
Hf ×1; neighbours 5 O at 2.11–2.23 Å
Mg ×1; neighbours 5 O at 1.94–2.15 Å
Mg ×1; neighbours 6 O at 1.92–2.23 Å
Mg ×2; neighbours 6 O at 2.09–2.30 Å
Mg ×2; neighbours 6 O at 2.05–2.29 Å
Mg ×1; neighbours 6 O at 2.05–2.32 Å
Mg ×1; neighbours 4 O at 2.02–2.29 Å
Mg ×1; neighbours 6 O at 2.10–2.17 Å
Mg ×1; neighbours 6 O at 2.02–2.17 Å
Mg ×2; neighbours 5 O at 2.00–2.32 Å
Mg ×2; neighbours 6 O at 2.01–2.23 Å
B ×1; neighbours 2 O at 1.38–1.59 Å
O ×1; neighbours 5 Mg at 1.92–2.16 Å
O ×1; neighbours 1 B at 1.59 Å, 5 Mg at 2.03–2.23 Å
O ×1; neighbours 5 Mg at 2.11–2.15 Å, 1 Hf at 2.23 Å
O ×2; neighbours 6 Mg at 2.05–2.29 Å
O ×2; neighbours 6 Mg at 2.09–2.17 Å
O ×1; neighbours 1 B at 1.38 Å, 4 Mg at 2.10–2.30 Å
O ×1; neighbours 6 Mg at 2.02–2.20 Å
O ×1; neighbours 6 Mg at 2.05–2.32 Å
O ×1; neighbours 4 Mg at 2.08–2.29 Å, 2 Hf at 2.13 Å
O ×2; neighbours 5 Mg at 1.94–2.14 Å
O ×2; neighbours 1 Hf at 2.11 Å, 5 Mg at 2.13–2.32 Å
Volume 309.3 Å³ per formula unit, formation energy -2.716 eV/atom